Relaxed crystal structure (computed, from a machine-learned potential, ±0.05 eV/atom)

LiYbAu2
Space group Fm-3m (No. 225), 16 atoms in the conventional cell
Cell: a = 6.799 Å
Li ×4 at 0.0000 0.0000 0.5000; neighbours 8 Au at 2.94 Å, 6 Yb at 3.40 Å
Yb ×4 at 0.5000 0.0000 0.5000; neighbours 8 Au at 2.94 Å, 6 Li at 3.40 Å
Au ×8 at 0.7500 0.2500 0.2500; neighbours 4 Li at 2.94 Å, 4 Yb at 2.94 Å, 6 Au at 3.40 Å
Volume 78.6 Å³ per formula unit, formation energy -0.526 eV/atom